# Crystal structures (calculated, from a machine-learned potential, ±0.05 eV per atom)

GaH2P3O10
Space group P2_1/c (No. 14), 64 atoms in the conventional cell
Cell: a = 7.263 Å, b = 8.647 Å, c = 12.324 Å, β = 113.34 °
Ga ×4 at 0.7497 0.9303 0.2942; neighbours 6 O at 1.89–2.01 Å
P ×4 at 0.2110 0.8810 0.4791; neighbours 4 O at 1.49–1.61 Å
P ×4 at 0.1424 0.1100 0.2928; neighbours 4 O at 1.50–1.57 Å
P ×4 at 0.3527 0.1057 0.1347; neighbours 4 O at 1.49–1.61 Å
H ×4 at 0.2537 0.6781 0.3904; neighbours 1 O at 0.98 Å
H ×4 at 0.2228 0.1360 0.9433; neighbours 1 O at 0.98 Å
O ×4 at 0.3278 0.7423 0.4591; neighbours 1 H at 0.98 Å, 1 P at 1.54 Å
O ×4 at 0.6974 0.0820 0.3924; neighbours 1 P at 1.49 Å, 1 Ga at 1.92 Å
O ×4 at 0.0771 0.5755 0.2510; neighbours 1 P at 1.50 Å, 1 Ga at 2.01 Å
O ×4 at 0.1981 0.2226 0.8129; neighbours 1 P at 1.50 Å, 1 Ga at 2.01 Å
O ×4 at 0.9894 0.8550 0.4241; neighbours 1 P at 1.50 Å, 1 Ga at 1.95 Å
O ×4 at 0.5997 0.7719 0.3320; neighbours 1 P at 1.50 Å, 1 Ga at 1.92 Å
O ×4 at 0.5316 0.0043 0.1600; neighbours 1 P at 1.49 Å, 1 Ga at 1.89 Å
O ×4 at 0.2610 0.0253 0.4130; neighbours 2 P at 1.57–1.61 Å
O ×4 at 0.2006 0.0802 0.0065; neighbours 1 H at 0.98 Å, 1 P at 1.54 Å
O ×4 at 0.2269 0.0366 0.2054; neighbours 2 P at 1.57–1.61 Å
Volume 177.7 Å³ per formula unit, formation energy -35.36 eV per formula unit

Tl6S
Space group P-31m (No. 162), 7 atoms in the conventional cell
Cell: a = 6.280 Å, c = 5.808 Å
Tl ×6 at 0.3747 0.3747 0.7618; neighbours 1 S at 2.80 Å
S ×1 at 0.0000 0.0000 0.5000; neighbours 6 Tl at 2.80 Å
Volume 198.3 Å³ per formula unit, formation energy 0.01 eV per formula unit

NaBeSi3O8
Space group C2/c (No. 15), 104 atoms in the conventional cell
Cell: a = 12.798 Å, b = 6.450 Å, c = 15.431 Å, β = 107.76 °
Na ×8 at 0.0689 0.1055 0.1095; neighbours 6 O at 2.18–3.03 Å
Be ×8 at 0.2695 0.1236 0.2443; neighbours 4 O at 1.56–1.72 Å
Si ×8 at 0.8299 0.8646 0.0868; neighbours 4 O at 1.60–1.65 Å
Si ×8 at 0.8427 0.2914 0.1556; neighbours 4 O at 1.59–1.66 Å
Si ×8 at 0.0162 0.5786 0.1032; neighbours 4 O at 1.56–1.66 Å
O ×8 at 0.3087 0.2765 0.1772; neighbours 1 Si at 1.60 Å, 1 Be at 1.62 Å
O ×8 at 0.2469 0.9703 0.1488; neighbours 1 Si at 1.66 Å, 1 Be at 1.72 Å, 1 Na at 2.34 Å
O ×4 at 0.2500 0.2500 0.0000; neighbours 2 Si at 1.60 Å
O ×8 at 0.1389 0.5914 0.1629; neighbours 1 Si at 1.56 Å, 1 Be at 1.56 Å
O ×8 at 0.8203 0.1136 0.0754; neighbours 2 Si at 1.62–1.65 Å
O ×8 at 0.9560 0.8090 0.0885; neighbours 2 Si at 1.65 Å, 2 Na at 2.36–3.02 Å
O ×4 at 0.0000 0.5000 0.0000; neighbours 2 Si at 1.62 Å, 2 Na at 3.03 Å
O ×8 at 0.9490 0.4137 0.1459; neighbours 2 Si at 1.62 Å, 1 Na at 2.67 Å
O ×8 at 0.1505 0.1715 0.2532; neighbours 1 Si at 1.59 Å, 1 Be at 1.60 Å, 1 Na at 2.18 Å
Volume 151.6 Å³ per formula unit, formation energy -35.48 eV per formula unit

ZnH
Space group R-3m (No. 166), 12 atoms in the conventional cell
Cell: a = 2.725 Å, c = 19.678 Å
Zn ×3 at 0.0000 0.0000 0.0000; neighbours 6 H at 1.88 Å
Zn ×3 at 0.6667 0.3333 0.8333; neighbours 2 H at 2.26 Å
H ×6 at 0.3333 0.6667 0.0518; neighbours 4 Zn at 1.88–2.26 Å
Volume 21.1 Å³ per formula unit, formation energy 0.60 eV per formula unit

CeYFe17
Space group P6_3/mmc (No. 194), 38 atoms in the conventional cell
Cell: a = 8.496 Å, c = 8.301 Å
Ce ×2 at 0.6667 0.3333 0.2500; neighbours 20 Fe at 2.96–3.21 Å, 3 Y at 4.91 Å
Y ×2 at 0.0000 0.0000 0.7500; neighbours 18 Fe at 2.99–3.28 Å, 2 Y at 4.15 Å, 3 Ce at 4.91 Å
Fe ×4 at 0.6667 0.3333 0.8930; neighbours 13 Fe at 2.37–2.77 Å, 1 Ce at 2.96 Å
Fe ×12 at 0.8345 0.6690 0.0155; neighbours 9 Fe at 2.45–2.67 Å, 2 Y at 3.12–3.28 Å, 1 Ce at 3.14 Å
Fe ×6 at 0.5000 0.0000 0.0000; neighbours 10 Fe at 2.46–2.61 Å, 2 Ce at 3.21 Å
Fe ×12 at 0.3704 0.0416 0.7500; neighbours 11 Fe at 2.44–3.50 Å, 1 Y at 2.99 Å, 1 Ce at 3.04 Å
Volume 259.5 Å³ per formula unit, formation energy 0.23 eV per formula unit

Ba4SmRu3O12
Space group C2/m (No. 12), 40 atoms in the conventional cell
Cell: a = 10.161 Å, b = 5.870 Å, c = 10.475 Å, β = 111.18 °
Ba ×4 at 0.1303 0.0000 0.3909; neighbours 12 O at 2.75–3.46 Å
Ba ×4 at 0.2774 0.0000 0.8508; neighbours 12 O at 2.76–3.34 Å
Sm ×2 at 0.5000 0.5000 0.0000; neighbours 6 O at 2.23–2.25 Å
Ru ×2 at 0.5000 0.0000 0.5000; neighbours 6 O at 1.99–2.01 Å, 2 Ru at 2.52 Å
Ru ×4 at 0.5749 0.0000 0.7572; neighbours 6 O at 1.92–2.03 Å, 1 Ru at 2.52 Å
O ×4 at 0.3786 0.0000 0.6130; neighbours 2 Ru at 1.99–2.02 Å, 4 Ba at 2.75–3.02 Å
O ×4 at 0.7355 0.5000 0.1118; neighbours 1 Ru at 1.92 Å, 1 Sm at 2.25 Å, 4 Ba at 2.91–3.46 Å
O ×8 at 0.1182 0.7316 0.6343; neighbours 2 Ru at 2.01–2.03 Å, 4 Ba at 2.76–3.04 Å
O ×8 at 0.9803 0.7365 0.1461; neighbours 1 Ru at 1.92 Å, 1 Sm at 2.23 Å, 4 Ba at 2.82–3.34 Å
Volume 291.3 Å³ per formula unit, formation energy -46.68 eV per formula unit